# Relaxed crystal structure (calculated, ±3 kJ/mol per atom)

LiMn2P2O8
Space group P1 (No. 1), 39 atoms in the conventional cell
Cell: a = 6.635 Å, b = 8.552 Å, c = 8.566 Å, α = 90.11 °, β = 108.84 °, γ = 107.99 °
Li ×1 at 0.9973 0.4950 0.5020; neighbours 4 O at 1.85–2.04 Å
Li ×1 at 0.1898 0.0224 0.9690; neighbours 3 O at 1.92–2.20 Å
Li ×1 at 0.4946 0.5019 0.4917; neighbours 4 O at 1.87–2.07 Å
Mn ×1 at 0.1267 0.6141 0.9390; neighbours 6 O at 1.93–2.17 Å
Mn ×1 at 0.5105 0.2615 0.7388; neighbours 6 O at 2.12–2.33 Å
Mn ×1 at 0.6115 0.9362 0.6142; neighbours 6 O at 1.85–2.26 Å
Mn ×1 at 0.9081 0.0703 0.3874; neighbours 6 O at 1.88–2.27 Å
Mn ×1 at 0.9894 0.7353 0.2566; neighbours 6 O at 2.11–2.39 Å
Mn ×1 at 0.4190 0.3844 0.0735; neighbours 6 O at 2.04–2.28 Å
P ×1 at 0.1277 0.8683 0.6504; neighbours 4 O at 1.51–1.57 Å
P ×1 at 0.5095 0.7241 0.2865; neighbours 4 O at 1.52–1.55 Å
P ×1 at 0.6301 0.6544 0.8629; neighbours 4 O at 1.53–1.54 Å
P ×1 at 0.8958 0.3495 0.1336; neighbours 4 O at 1.52–1.57 Å
P ×1 at 0.0062 0.2802 0.7176; neighbours 4 O at 1.53–1.55 Å
P ×1 at 0.3790 0.1218 0.3478; neighbours 4 O at 1.52–1.56 Å
O ×1 at 0.1280 0.8167 0.8229; neighbours 1 P at 1.54 Å, 1 Mn at 2.00 Å, 1 Li at 2.01 Å
O ×1 at 0.7204 0.8473 0.2637; neighbours 1 P at 1.54 Å, 2 Mn at 2.00–2.29 Å
O ×1 at 0.9470 0.9577 0.5875; neighbours 1 P at 1.57 Å, 2 Mn at 1.95–2.26 Å
O ×1 at 0.5298 0.5523 0.2777; neighbours 1 P at 1.52 Å, 1 Li at 1.95 Å, 1 Mn at 2.04 Å
O ×1 at 0.4267 0.2698 0.4686; neighbours 1 P at 1.52 Å, 1 Li at 1.89 Å, 1 Mn at 2.21 Å
O ×1 at 0.3575 0.9981 0.6735; neighbours 1 P at 1.53 Å, 2 Mn at 2.12–2.15 Å
O ×1 at 0.6652 0.3198 0.0001; neighbours 1 P at 1.53 Å, 2 Mn at 2.12–2.14 Å
O ×1 at 0.5730 0.5202 0.7229; neighbours 1 P at 1.53 Å, 1 Li at 1.87 Å, 1 Mn at 2.13 Å
O ×1 at 0.4917 0.7412 0.4617; neighbours 1 P at 1.55 Å, 1 Mn at 1.90 Å, 1 Li at 2.07 Å
O ×1 at 0.0806 0.4134 0.0510; neighbours 1 P at 1.57 Å, 2 Mn at 1.96–2.28 Å
O ×1 at 0.2915 0.7418 0.1601; neighbours 1 P at 1.55 Å, 2 Mn at 1.97–2.39 Å
O ×1 at 0.6527 0.8249 0.8009; neighbours 1 P at 1.53 Å, 1 Mn at 1.85 Å
O ×1 at 0.9097 0.1865 0.2013; neighbours 1 P at 1.53 Å, 1 Mn at 1.88 Å
O ×1 at 0.2117 0.2422 0.8331; neighbours 1 P at 1.53 Å, 2 Mn at 2.18–2.33 Å, 1 Li at 2.20 Å
O ×1 at 0.4492 0.6074 0.9456; neighbours 1 P at 1.53 Å, 2 Mn at 2.14–2.19 Å
O ×1 at 0.0078 0.2693 0.5373; neighbours 1 P at 1.55 Å, 1 Mn at 1.93 Å, 1 Li at 1.97 Å
O ×1 at 0.9373 0.4794 0.2723; neighbours 1 P at 1.52 Å, 1 Li at 1.87 Å, 1 Mn at 2.12 Å
O ×1 at 0.8587 0.6694 0.9963; neighbours 1 P at 1.54 Å, 2 Mn at 2.12–2.17 Å
O ×1 at 0.1549 0.9896 0.3363; neighbours 1 P at 1.54 Å, 2 Mn at 2.11–2.12 Å
O ×1 at 0.0715 0.7230 0.5259; neighbours 1 P at 1.51 Å, 1 Li at 1.85 Å, 1 Mn at 2.20 Å
O ×1 at 0.0085 0.4608 0.7405; neighbours 1 P at 1.55 Å, 1 Mn at 1.93 Å, 1 Li at 2.04 Å
O ×1 at 0.5720 0.0456 0.4173; neighbours 1 P at 1.56 Å, 2 Mn at 1.91–2.27 Å
O ×1 at 0.7890 0.1645 0.7375; neighbours 1 P at 1.54 Å, 2 Mn at 2.02–2.25 Å
O ×1 at 0.3702 0.1615 0.1737; neighbours 1 P at 1.52 Å, 1 Li at 1.92 Å, 1 Mn at 2.07 Å
Volume 144.9 Å³ per formula unit, formation energy -3100 kJ/mol